# Relaxed crystal structures (computed, ±0.7 kcal/mol per atom)

### Na4Sn3O8
Space group P4_132 (No. 213), 60 atoms in the conventional cell
Cell: a = 9.157 Å
Na ×12 at 0.6069 0.3750 0.1431
Na ×4 at 0.6250 0.8750 0.1250
Sn ×12 at 0.6184 0.1316 0.8750
O ×24 at 0.5911 0.1339 0.0958
O ×8 at 0.6188 0.6188 0.6188
Volume 192.0 Å³ per formula unit, formation energy -687 kcal/mol

---

### Na8SnO6
Space group R-3 (No. 148), 45 atoms in the conventional cell
Cell: a = 6.234 Å, c = 16.704 Å
Na ×6 at 0.3333 0.6667 0.3258
Na ×18 at 0.2816 0.9710 0.2180
Sn ×3 at 0.6667 0.3333 0.3333
O ×18 at 0.2771 0.9857 0.0725
Volume 187.4 Å³ per formula unit, formation energy -556 kcal/mol

---

### Na2SnO6
Space group C2/m (No. 12), 18 atoms in the conventional cell
Cell: a = 10.821 Å, b = 3.032 Å, c = 7.339 Å, β = 114.32 °
Na ×4 at 0.6862 0.0000 0.7291
Sn ×2 at 0.5000 0.5000 0.0000
O ×4 at 0.1371 0.5000 0.0633
O ×4 at 0.5079 0.5000 0.2997
O ×4 at 0.6362 0.5000 0.4320
Volume 109.7 Å³ per formula unit, formation energy -242 kcal/mol